Mixtures of solids and their lowest-energy products at 0 K (computed, machine-learned potential)

3 SnCl4 + 4 Gd -> 3 Sn + 4 GdCl3
Formation energies (eV): SnCl4 -5.674; Gd 0.000; Sn 0.000; GdCl3 -10.527.
ΔE = 3×(0.000) + 4×(-10.527) − 3×(-5.674) − 4×(0.000) ≈ -25.09 ± 0.4 eV

AcCl3 + NbCl5: no products of lower energy found

SnCl4 + YCl3: no products of lower energy found

2 AsBr3 + 3 Ru -> RuAs2 + 2 RuBr3
Formation energies (eV): AsBr3 -1.93; Ru 0.00; RuAs2 -1.41; RuBr3 -1.43.
ΔE = 1×(-1.41) + 2×(-1.43) − 2×(-1.93) − 3×(0.00) = -0.41 ± 0.2 eV

PbS + Sc2S3 -> PbSc2S4
Formation energies (eV): PbS -0.99; Sc2S3 -11.07; PbSc2S4 -12.16.
ΔE = 1×(-12.16) − 1×(-0.99) − 1×(-11.07) = -0.10 ± 0.16 eV

CdTe + Sm2Te3: no products of lower energy found

---

2 AuCl3 + 3 Mg ⟶ 2 Au + 3 MgCl2   -1689 ± 20 kJ/mol
CeI3 + In: no products of lower energy found
PbF4 + UF6: no products of lower energy found
2 CuS + Ru ⟶ 2 Cu + RuS2   -94 ± 16 kJ/mol
5 GeO2 + 4 Nb ⟶ 5 Ge + 2 Nb2O5   -937 ± 40 kJ/mol
LaI3 + PdI2: no products of lower energy found

---

WO2 + 2 Sr ⟶ W + 2 SrO   -6.15 ± 0.1 eV
TmBr3 + Cu: no products of lower energy found
Tm2Te3 + HgTe: no products of lower energy found

---

TlI3 + TmI3: no products of lower energy found

MoCl6 + AsCl3: no products of lower energy found

Yb2S3 + ReS2: no products of lower energy found

---

Ir2S3 + 6 Cs → 2 Ir + 3 Cs2S   -207 ± 9 kcal/mol
WO3 + PdO: no products of lower energy found
2 Np2O5 + W → 4 NpO2 + WO2   -120 ± 7 kcal/mol

---

UO3 + 2 Pr = U + Pr2O3
Formation energies (eV): UO3 -12.8786; Pr 0.0000; U 0.0000; Pr2O3 -18.6340.
ΔE = 1×(0.0000) + 1×(-18.6340) − 1×(-12.8786) − 2×(0.0000) ≈ -5.76 ± 0.12 eV

Ho2Te3 + WTe2: no products of lower energy found

ZrCl4 + CuCl2: no products of lower energy found

3 ZrTe2 + 2 U = U2Te3 + 3 ZrTe
Formation energies (eV): ZrTe2 -3.079; U 0.000; U2Te3 -5.637; ZrTe -2.197.
ΔE = 1×(-5.637) + 3×(-2.197) − 3×(-3.079) − 2×(0.000) ≈ -2.99 ± 0.4 eV

2 SbF3 + 9 SnF2 = 2 Sb + 3 Sn3F8
Formation energies (eV): SbF3 -9.673; SnF2 -7.072; Sb 0.000; Sn3F8 -27.887.
ΔE = 2×(0.000) + 3×(-27.887) − 2×(-9.673) − 9×(-7.072) ≈ -0.67 ± 0.7 eV

Dy2S3 + US3: no products of lower energy found